# Relaxed crystal structures (computed, ±3 kJ/mol per atom)

### LiFe2O4
Space group Cm (No. 8), 28 atoms in the conventional cell
Cell: a = 9.939 Å, b = 5.871 Å, c = 5.818 Å, β = 125.39 °
Li ×2; neighbours 4 O at 1.90–1.98 Å
Li ×2; neighbours 6 O at 2.02–2.06 Å
Fe ×4; neighbours 6 O at 1.77–2.12 Å
Fe ×2; neighbours 6 O at 1.96–2.01 Å
Fe ×2; neighbours 4 O at 1.88–1.91 Å
O ×2; neighbours 1 Li at 1.90 Å, 3 Fe at 1.96–2.01 Å
O ×2; neighbours 2 Fe at 1.87 Å, 2 Li at 1.98–2.02 Å
O ×4; neighbours 2 Fe at 1.77–1.98 Å, 2 Li at 1.93–2.04 Å
O ×4; neighbours 3 Fe at 1.88–2.01 Å, 1 Li at 2.06 Å
O ×2; neighbours 3 Fe at 1.91–1.97 Å, 1 Li at 2.06 Å
O ×2; neighbours 4 Fe at 1.88–2.12 Å
Volume 69.2 Å³ per formula unit, formation energy -1120 kJ/mol

### Li5Fe4O8
Space group P3m1 (No. 156), 34 atoms in the conventional cell
Cell: a = 5.893 Å, c = 9.743 Å
Li ×3; neighbours 6 O at 1.94–2.35 Å
Li ×1; neighbours 6 O at 2.10–2.15 Å
Li ×3; neighbours 6 O at 1.92–2.38 Å
Li ×1; neighbours 4 O at 1.83–1.85 Å
Li ×1; neighbours 6 O at 2.05–2.18 Å
Li ×1; neighbours 4 O at 1.83–1.84 Å
Fe ×1; neighbours 6 O at 2.11 Å
Fe ×1; neighbours 6 O at 2.05–2.10 Å
Fe ×3; neighbours 6 O at 2.03–2.10 Å
Fe ×3; neighbours 6 O at 2.04–2.05 Å
O ×3; neighbours 4 Li at 1.85–2.38 Å, 3 Fe at 2.05–2.11 Å
O ×3; neighbours 3 Li at 1.92–2.05 Å, 3 Fe at 2.03–2.11 Å
O ×1; neighbours 3 Li at 2.02 Å, 3 Fe at 2.05 Å
O ×3; neighbours 4 Li at 1.84–2.35 Å, 3 Fe at 2.05–2.10 Å
O ×3; neighbours 3 Li at 1.94–2.10 Å, 3 Fe at 2.04–2.10 Å
O ×1; neighbours 3 Li at 2.04 Å, 3 Fe at 2.05 Å
O ×1; neighbours 4 Li at 1.83–2.31 Å, 3 Fe at 2.04 Å
O ×1; neighbours 4 Li at 1.83–2.31 Å, 3 Fe at 2.04 Å
Volume 146.5 Å³ per formula unit, formation energy -3080 kJ/mol